Relaxed crystal structures (computed, ±5 kJ/mol per atom)

Mg14CdNbO16
Space group Pmmm (No. 47), 32 atoms in the conventional cell
Cell: a = 4.277 Å, b = 8.508 Å, c = 8.587 Å
Mg ×1 at 0.0000 0.5000 0.5000; neighbours 6 O at 2.01–2.14 Å
Mg ×1 at 0.0000 0.5000 0.0000; neighbours 6 O at 1.99–2.15 Å
Mg ×2 at 0.5000 0.0000 0.7501; neighbours 6 O at 2.12–2.15 Å
Mg ×2 at 0.5000 0.5000 0.7500; neighbours 6 O at 2.13–2.15 Å
Mg ×2 at 0.5000 0.2548 0.5000; neighbours 6 O at 2.09–2.17 Å
Mg ×2 at 0.5000 0.2555 0.0000; neighbours 6 O at 2.08–2.17 Å
Mg ×4 at 0.0000 0.2549 0.7503; neighbours 6 O at 2.09–2.17 Å
Nb ×1 at 0.0000 0.0000 0.5000; neighbours 6 O at 2.14–2.24 Å
Cd ×1 at 0.0000 0.0000 0.0000; neighbours 6 O at 2.14–2.26 Å
O ×2 at 0.0000 0.2632 0.5000; neighbours 5 Mg at 2.01–2.15 Å, 1 Nb at 2.24 Å
O ×2 at 0.0000 0.2661 0.0000; neighbours 5 Mg at 1.99–2.15 Å, 1 Cd at 2.26 Å
O ×4 at 0.5000 0.2494 0.7499; neighbours 6 Mg at 2.12–2.15 Å
O ×1 at 0.5000 0.0000 0.5000; neighbours 2 Nb at 2.14 Å, 4 Mg at 2.15–2.17 Å
O ×1 at 0.5000 0.0000 0.0000; neighbours 2 Cd at 2.14 Å, 4 Mg at 2.15–2.17 Å
O ×1 at 0.5000 0.5000 0.5000; neighbours 6 Mg at 2.09–2.15 Å
O ×1 at 0.5000 0.5000 0.0000; neighbours 6 Mg at 2.08–2.15 Å
O ×2 at 0.0000 0.0000 0.7501; neighbours 4 Mg at 2.14–2.17 Å, 1 Cd at 2.15 Å, 1 Nb at 2.15 Å
O ×2 at 0.0000 0.5000 0.7491; neighbours 6 Mg at 2.09–2.15 Å
Volume 312.4 Å³ per formula unit, formation energy -8679 kJ/mol

La10Os2I15
Space group P-1 (No. 2), 27 atoms in the conventional cell
Cell: a = 9.941 Å, b = 10.963 Å, c = 11.716 Å, α = 92.03 °, β = 113.93 °, γ = 110.28 °
La ×2 at 0.2325 0.5854 0.0562; neighbours 4 I at 3.34–3.39 Å
La ×2 at 0.3049 0.9096 0.2805; neighbours 5 I at 3.21–3.41 Å
La ×2 at 0.0876 0.5421 0.3327; neighbours 5 I at 3.22–3.39 Å
La ×2 at 0.8354 0.7518 0.1770; neighbours 5 I at 3.22–3.41 Å
La ×2 at 0.9757 0.7978 0.8999; neighbours 5 I at 3.20–3.41 Å
Os ×2 at 0.0327 0.6745 0.1193
I ×2 at 0.3472 0.4425 0.3055; neighbours 3 La at 3.23–3.34 Å
I ×2 at 0.2214 0.7431 0.8154; neighbours 3 La at 3.20–3.34 Å
I ×2 at 0.1487 0.3844 0.5813; neighbours 3 La at 3.22–3.39 Å
I ×2 at 0.3914 0.7961 0.5383; neighbours 3 La at 3.21–3.41 Å
I ×2 at 0.2738 0.0915 0.0578; neighbours 4 La at 3.30–3.33 Å
I ×2 at 0.5754 0.8528 0.2329; neighbours 3 La at 3.21–3.41 Å
I ×2 at 0.0952 0.0424 0.3490; neighbours 3 La at 3.24–3.41 Å
I ×1 at 0.5000 0.5000 0.0000; neighbours 4 La at 3.26–3.39 Å
Volume 1071.5 Å³ per formula unit, formation energy -3580 kJ/mol

LiVP2O8
Space group Cm (No. 8), 24 atoms in the conventional cell
Cell: a = 7.961 Å, b = 5.110 Å, c = 7.517 Å, β = 101.15 °
Li ×2 at 0.9567 0.5000 0.0937; neighbours 4 O at 1.81–2.10 Å
V ×2 at 0.0187 0.5000 0.5071; neighbours 6 O at 1.73–2.00 Å
P ×2 at 0.6959 0.5000 0.7027; neighbours 4 O at 1.46–1.57 Å
P ×2 at 0.3227 0.5000 0.2743; neighbours 4 O at 1.47–1.64 Å
O ×2 at 0.1960 0.5000 0.1035; neighbours 1 P at 1.47 Å, 1 Li at 1.89 Å
O ×2 at 0.2140 0.5000 0.4380; neighbours 1 P at 1.64 Å, 1 V at 1.73 Å
O ×4 at 0.0691 0.2391 0.6672; neighbours 1 P at 1.57 Å, 1 V at 1.79 Å
O ×4 at 0.9346 0.2457 0.3075; neighbours 1 P at 1.53 Å, 1 V at 2.00 Å, 1 Li at 2.10 Å
O ×2 at 0.7914 0.5000 0.5450; neighbours 1 P at 1.53 Å, 1 V at 1.88 Å
O ×2 at 0.7968 0.5000 0.8865; neighbours 1 P at 1.46 Å, 1 Li at 1.81 Å
Volume 150.0 Å³ per formula unit, formation energy -2738 kJ/mol

ErNiP
Space group P6_3/mmc (No. 194), 12 atoms in the conventional cell
Cell: a = 3.883 Å, c = 14.957 Å
Er ×2 at 0.0000 0.0000 0.0000; neighbours 6 P at 2.89 Å, 6 Ni at 2.96 Å, 8 Er at 3.74–3.88 Å
Er ×2 at 0.0000 0.0000 0.7500; neighbours 6 Ni at 2.88 Å, 6 P at 2.95 Å, 8 Er at 3.74–3.88 Å
Ni ×4 at 0.6667 0.3333 0.8705; neighbours 3 P at 2.24 Å, 6 Er at 2.88–2.96 Å
P ×4 at 0.6667 0.3333 0.3780; neighbours 3 Ni at 2.24 Å, 6 Er at 2.89–2.95 Å
Volume 48.8 Å³ per formula unit, formation energy -379 kJ/mol

HfNF5
Space group P1 (No. 1), 14 atoms in the conventional cell
Cell: a = 4.889 Å, b = 6.439 Å, c = 7.549 Å, α = 77.30 °, β = 77.27 °, γ = 89.93 °
Hf ×1 at 0.9250 0.4970 0.0004; neighbours 6 F at 1.89–2.15 Å
Hf ×1 at 0.4241 0.9968 0.0002; neighbours 6 F at 1.89–2.14 Å
N ×1 at 0.4447 0.3069 0.4436; neighbours 1 F at 1.32 Å
N ×1 at 0.7486 0.7026 0.5550; neighbours 1 F at 1.32 Å
F ×1 at 0.0920 0.1877 0.0188; neighbours 2 Hf at 2.03–2.14 Å
F ×1 at 0.5968 0.6918 0.0032; neighbours 2 Hf at 2.03–2.13 Å
F ×1 at 0.1030 0.8074 0.9823; neighbours 2 Hf at 2.03–2.15 Å
F ×1 at 0.5999 0.3022 0.9969; neighbours 2 Hf at 2.03–2.14 Å
F ×1 at 0.0166 0.4559 0.2353; neighbours 1 Hf at 1.89 Å
F ×1 at 0.6716 0.0581 0.7629; neighbours 1 Hf at 1.89 Å
F ×1 at 0.1772 0.5406 0.7656; neighbours 1 Hf at 1.89 Å
F ×1 at 0.5127 0.9370 0.2369; neighbours 1 Hf at 1.89 Å
F ×1 at 0.2287 0.1887 0.5551; neighbours 1 N at 1.32 Å
F ×1 at 0.9590 0.8274 0.4438; neighbours 1 N at 1.32 Å
Volume 112.9 Å³ per formula unit, formation energy -1615 kJ/mol

BaMn2P2O9
Space group C2 (No. 5), 28 atoms in the conventional cell
Cell: a = 8.926 Å, b = 4.926 Å, c = 8.280 Å, β = 95.38 °
Ba ×2 at 0.5000 0.4023 0.5000; neighbours 10 O at 2.72–3.21 Å
Mn ×4 at 0.1449 0.4205 0.1255; neighbours 6 O at 1.81–2.53 Å
P ×4 at 0.1686 0.3885 0.7562; neighbours 4 O at 1.51–1.56 Å
O ×2 at 0.0000 0.5987 0.0000; neighbours 2 Mn at 1.81 Å
O ×4 at 0.2093 0.2579 0.9257; neighbours 1 P at 1.56 Å, 2 Mn at 1.97–2.18 Å
O ×4 at 0.4975 0.8535 0.7083; neighbours 1 P at 1.55 Å, 1 Mn at 1.99 Å, 2 Ba at 2.81–3.21 Å
O ×4 at 0.2552 0.2237 0.6418; neighbours 1 P at 1.51 Å, 1 Mn at 2.53 Å, 2 Ba at 2.72–2.93 Å
O ×4 at 0.2940 0.1913 0.2487; neighbours 1 P at 1.53 Å, 1 Mn at 1.96 Å, 1 Ba at 2.84 Å
Volume 181.2 Å³ per formula unit, formation energy -3501 kJ/mol

Tb3GaC
Space group Pm-3m (No. 221), 5 atoms in the conventional cell
Cell: a = 4.848 Å
Tb ×3 at 0.0000 0.5000 0.5000; neighbours 2 C at 2.42 Å, 14 Tb at 3.43–4.85 Å, 4 Ga at 3.43 Å
Ga ×1 at 0.0000 0.0000 0.0000; neighbours 12 Tb at 3.43 Å
C ×1 at 0.5000 0.5000 0.5000; neighbours 6 Tb at 2.42 Å
Volume 114.0 Å³ per formula unit, formation energy -260 kJ/mol

MgTi2O4
Space group R3m (No. 160), 42 atoms in the conventional cell
Cell: a = 5.895 Å, c = 14.996 Å
Mg ×3 at 0.0000 0.0000 0.0020; neighbours 4 O at 1.95–1.97 Å
Mg ×3 at 0.3333 0.6667 0.0370; neighbours 6 O at 2.05–2.09 Å
Ti ×3 at 0.6667 0.3333 0.0868; neighbours 4 O at 1.87–1.89 Å
Ti ×9 at 0.6603 0.8301 0.2095; neighbours 6 O at 2.02–2.11 Å, 2 Ti at 2.89 Å
O ×9 at 0.4912 0.5088 0.1263; neighbours 3 Ti at 1.89–2.06 Å, 1 Mg at 2.09 Å
O ×3 at 0.3333 0.6667 0.2955; neighbours 4 Ti at 1.87–2.11 Å
O ×3 at 0.0000 0.0000 0.1335; neighbours 1 Mg at 1.97 Å, 3 Ti at 2.08 Å
O ×9 at 0.3137 0.1568 0.2849; neighbours 2 Mg at 1.95–2.05 Å, 2 Ti at 2.02 Å
Volume 75.2 Å³ per formula unit, formation energy -2071 kJ/mol


Relaxed crystal structure (±0.05 eV/atom)

TbSmRh2
Space group Fm-3m (No. 225), 16 atoms in the conventional cell
Cell: a = 6.847 Å
Tb ×4 at 0.5000 0.0000 0.5000; neighbours 8 Rh at 2.96 Å, 6 Sm at 3.42 Å, 12 Tb at 4.84 Å
Sm ×4 at 0.0000 0.0000 0.5000; neighbours 8 Rh at 2.96 Å, 6 Tb at 3.42 Å, 12 Sm at 4.84 Å
Rh ×8 at 0.7500 0.7500 0.2500; neighbours 4 Sm at 2.96 Å, 4 Tb at 2.96 Å, 6 Rh at 3.42 Å
Volume 80.3 Å³ per formula unit, formation energy -0.771 eV/atom